Crystal structures (computed, machine-learned potential, ±0.05 eV per atom)

La11Ni4In9
Space group Cmmm (No. 65), 48 atoms in the conventional cell
Cell: a = 14.965 Å, b = 22.408 Å, c = 3.810 Å
La ×4 at 0.8125 0.0000 0.5000; neighbours 4 Ni at 3.02 Å, 6 In at 3.39–3.43 Å, 7 La at 3.81–4.68 Å
La ×2 at 0.5000 0.0000 0.5000; neighbours 8 In at 3.35 Å, 6 La at 3.60–4.68 Å
La ×8 at 0.7444 0.1716 0.5000; neighbours 2 Ni at 2.89 Å, 6 In at 3.29–3.57 Å, 6 La at 3.52–3.98 Å
La ×4 at 0.0000 0.6607 0.5000; neighbours 8 In at 3.39–3.61 Å, 6 La at 3.60–4.79 Å
La ×4 at 0.0000 0.8745 0.5000; neighbours 4 Ni at 3.04 Å, 6 In at 3.40–3.43 Å, 7 La at 3.81–4.79 Å
In ×8 at 0.1006 0.7662 0.0000; neighbours 1 In at 3.01 Å, 1 Ni at 3.06 Å, 8 La at 3.31–3.57 Å
In ×8 at 0.6522 0.0690 0.0000; neighbours 1 Ni at 2.99 Å, 1 In at 3.09 Å, 8 La at 3.29–3.61 Å
In ×2 at 0.0000 0.0000 0.0000; neighbours 4 Ni at 3.25 Å, 8 La at 3.39 Å
Ni ×8 at 0.8456 0.1021 0.0000; neighbours 6 La at 2.89–3.04 Å, 3 In at 2.99–3.25 Å
Volume 638.8 Å³ per formula unit, formation energy -13.62 eV per formula unit

---

Li2CoTi2O6
Space group Cmce (No. 64), 44 atoms in the conventional cell
Cell: a = 8.924 Å, b = 5.055 Å, c = 10.219 Å
Li ×8 at 0.7500 0.4175 0.2500; neighbours 4 O at 1.98–2.05 Å
Ti ×8 at 0.6611 0.5000 0.5000; neighbours 6 O at 1.92–1.99 Å, 1 Ti at 2.87 Å
Co ×4 at 0.0000 0.5000 0.5000; neighbours 6 O at 2.03–2.18 Å
O ×8 at 0.5000 0.1520 0.0989; neighbours 2 Ti at 1.92 Å, 1 Co at 2.03 Å
O ×16 at 0.6840 0.1800 0.3922; neighbours 2 Ti at 1.97–1.99 Å, 2 Li at 1.98–2.05 Å, 1 Co at 2.18 Å
Volume 115.2 Å³ per formula unit, formation energy -28.70 eV per formula unit